Crystal structures (calculated, machine-learned potential, ±5 kJ/mol per atom)

### Pr3Dy
Space group Pm-3m (No. 221), 4 atoms in the conventional cell
Cell: a = 5.079 Å
Pr ×3; neighbours 4 Dy at 3.59 Å, 8 Pr at 3.59 Å
Dy ×1; neighbours 12 Pr at 3.59 Å
Volume 131.0 Å³ per formula unit, formation energy 8 kJ/mol
Same arrangement of atoms: In3Sn, K3Tl, CoAu3, BeCr3

### Dy2Pt
Space group Pnma (No. 62), 12 atoms in the conventional cell
Cell: a = 7.072 Å, b = 4.693 Å, c = 8.712 Å
Dy ×4; neighbours 4 Pt at 2.86–2.92 Å, 12 Dy at 3.39–4.69 Å
Dy ×4; neighbours 5 Pt at 2.85–3.54 Å, 12 Dy at 3.39–4.69 Å
Pt ×4; neighbours 9 Dy at 2.85–3.54 Å
Volume 72.3 Å³ per formula unit, formation energy -267 kJ/mol

### Dy3Pt4
Space group R-3 (No. 148), 42 atoms in the conventional cell
Cell: a = 13.095 Å, c = 5.632 Å
Dy ×18; neighbours 9 Pt at 2.83–3.25 Å, 9 Dy at 3.39–4.38 Å
Pt ×3; neighbours 2 Pt at 2.82 Å, 6 Dy at 2.86 Å
Pt ×3; neighbours 2 Pt at 2.82 Å, 6 Dy at 2.93 Å
Pt ×18; neighbours 7 Dy at 2.83–3.25 Å, 3 Pt at 2.86–2.93 Å
Volume 139.4 Å³ per formula unit, formation energy -797 kJ/mol
Same arrangement of atoms: La3Pt4, Sm3Pd4, Y3Pd4, Pu3Pd4

### Dy5Pt4
Space group Pnma (No. 62), 36 atoms in the conventional cell
Cell: a = 7.385 Å, b = 14.513 Å, c = 7.505 Å
Dy ×8; neighbours 6 Pt at 2.80–2.98 Å, 10 Dy at 3.38–4.04 Å
Dy ×8; neighbours 7 Pt at 2.94–3.24 Å, 11 Dy at 3.51–4.54 Å
Dy ×4; neighbours 6 Pt at 2.79–3.13 Å, 8 Dy at 3.38–3.51 Å
Pt ×8; neighbours 8 Dy at 2.80–3.24 Å, 1 Pt at 2.99 Å
Pt ×4; neighbours 1 Pt at 2.74 Å, 8 Dy at 2.86–3.18 Å
Pt ×4; neighbours 1 Pt at 2.74 Å, 8 Dy at 2.79–3.24 Å
Volume 201.1 Å³ per formula unit, formation energy -981 kJ/mol